## Crystal structure (computed, ±0.05 eV per atom)

### NbMo
Space group Cmmm (No. 65), 4 atoms in the conventional cell
Cell: a = 3.209 Å, b = 4.574 Å, c = 4.496 Å
Nb ×2 at 0.0000 0.0000 0.5000; neighbours 8 Mo at 2.76–3.21 Å, 6 Nb at 2.79–3.21 Å
Mo ×2 at 0.5000 0.0000 0.0000; neighbours 8 Nb at 2.76–3.21 Å, 6 Mo at 2.79–3.21 Å
Volume 33.0 Å³ per formula unit, formation energy -0.16 eV per formula unit